Crystal structures (computed, from a machine-learned potential, ±0.03 eV per atom)

MgCu5P2O10
Space group P1 (No. 1), 18 atoms in the conventional cell
Cell: a = 5.060 Å, b = 5.387 Å, c = 8.280 Å, α = 83.24 °, β = 77.07 °, γ = 67.46 °
Mg ×1 at 0.1356 0.7922 0.3461; neighbours 5 O at 2.00–2.14 Å
Cu ×1 at 0.3091 0.2157 0.0157; neighbours 4 O at 1.89–1.98 Å
Cu ×1 at 0.5546 0.6947 0.9175; neighbours 4 O at 1.93–2.00 Å
Cu ×1 at 0.4716 0.0803 0.3922; neighbours 4 O at 1.98–2.39 Å
Cu ×1 at 0.8070 0.1156 0.6646; neighbours 5 O at 1.92–2.31 Å
Cu ×1 at 0.9453 0.9481 0.0125; neighbours 2 O at 1.83–1.85 Å
P ×1 at 0.1754 0.5036 0.7121; neighbours 4 O at 1.52–1.56 Å
P ×1 at 0.7883 0.4517 0.3161; neighbours 4 O at 1.51–1.57 Å
O ×1 at 0.2661 0.8859 0.1059; neighbours 3 Cu at 1.85–1.96 Å, 1 Mg at 2.02 Å
O ×1 at 0.6733 0.0009 0.8860; neighbours 4 Cu at 1.83–1.93 Å
O ×1 at 0.8851 0.4572 0.7677; neighbours 1 P at 1.54 Å, 2 Cu at 1.94–2.31 Å
O ×1 at 0.9583 0.4464 0.1405; neighbours 1 P at 1.51 Å, 1 Cu at 1.89 Å
O ×1 at 0.2879 0.5339 0.8660; neighbours 1 P at 1.56 Å, 2 Cu at 1.98–2.00 Å
O ×1 at 0.4864 0.4514 0.3163; neighbours 1 P at 1.53 Å, 1 Mg at 2.00 Å, 1 Cu at 2.05 Å
O ×1 at 0.4009 0.2521 0.6268; neighbours 1 P at 1.52 Å, 2 Cu at 1.98–2.15 Å
O ×1 at 0.9569 0.2000 0.4202; neighbours 1 P at 1.57 Å, 2 Cu at 2.06–2.39 Å, 1 Mg at 2.14 Å
O ×1 at 0.1343 0.7603 0.6013; neighbours 1 P at 1.54 Å, 1 Cu at 2.02 Å, 1 Mg at 2.10 Å
O ×1 at 0.7637 0.7100 0.3924; neighbours 1 P at 1.55 Å, 1 Cu at 1.98 Å, 1 Mg at 2.04 Å
Volume 203.1 Å³ per formula unit, formation energy -30.67 eV per formula unit

MgCuP4O12
Space group C2/c (No. 15), 72 atoms in the conventional cell
Cell: a = 11.515 Å, b = 8.308 Å, c = 9.877 Å, β = 118.98 °
Mg ×4 at 0.0000 0.9526 0.7500; neighbours 6 O at 1.99–2.17 Å
Cu ×4 at 0.7500 0.7500 0.5000; neighbours 6 O at 1.93–2.27 Å
P ×8 at 0.8042 0.5100 0.7932; neighbours 4 O at 1.47–1.59 Å
P ×8 at 0.4889 0.2377 0.0213; neighbours 4 O at 1.46–1.59 Å
O ×8 at 0.9273 0.3918 0.8487; neighbours 2 P at 1.59 Å
O ×8 at 0.8532 0.6449 0.9236; neighbours 2 P at 1.58 Å
O ×8 at 0.7796 0.5774 0.6440; neighbours 1 P at 1.47 Å, 1 Cu at 1.93 Å
O ×8 at 0.6942 0.4242 0.8012; neighbours 1 P at 1.49 Å, 1 Mg at 2.05 Å, 1 Cu at 2.27 Å
O ×8 at 0.0532 0.7636 0.9214; neighbours 1 P at 1.51 Å, 1 Cu at 2.01 Å, 1 Mg at 2.17 Å
O ×8 at 0.9627 0.8772 0.0924; neighbours 1 P at 1.46 Å, 1 Mg at 1.99 Å
Volume 206.6 Å³ per formula unit, formation energy -43.64 eV per formula unit

MgCu10P6O26
Space group P1 (No. 1), 43 atoms in the conventional cell
Cell: a = 6.290 Å, b = 8.090 Å, c = 9.851 Å, α = 93.36 °, β = 91.37 °, γ = 90.31 °
Mg ×1 at 0.9785 0.0551 0.9593; neighbours 5 O at 1.93–2.10 Å
Cu ×1 at 0.4883 0.1315 0.7707; neighbours 4 O at 1.93–2.02 Å
Cu ×1 at 0.7639 0.2199 0.4447; neighbours 4 O at 1.89–2.03 Å
Cu ×1 at 0.2771 0.7714 0.5475; neighbours 4 O at 1.90–2.00 Å
Cu ×1 at 0.4965 0.8626 0.2481; neighbours 5 O at 1.93–2.28 Å
Cu ×1 at 0.9970 0.8609 0.2336; neighbours 4 O at 1.90–2.03 Å
Cu ×1 at 0.3084 0.8338 0.9471; neighbours 4 O at 1.89–2.04 Å
Cu ×1 at 0.7505 0.4256 0.8749; neighbours 5 O at 1.83–2.14 Å
Cu ×1 at 0.2448 0.5744 0.1400; neighbours 5 O at 1.85–2.23 Å
Cu ×1 at 0.9679 0.1713 0.7062; neighbours 4 O at 1.91–2.08 Å
Cu ×1 at 0.6532 0.1646 0.0611; neighbours 4 O at 1.88–2.05 Å
P ×1 at 0.2687 0.1282 0.4922; neighbours 4 O at 1.50–1.61 Å
P ×1 at 0.7760 0.8640 0.5052; neighbours 4 O at 1.49–1.61 Å
P ×1 at 0.7420 0.5073 0.2186; neighbours 4 O at 1.49–1.56 Å
P ×1 at 0.2566 0.1649 0.1301; neighbours 4 O at 1.48–1.61 Å
P ×1 at 0.7236 0.8270 0.8828; neighbours 4 O at 1.48–1.60 Å
P ×1 at 0.2565 0.4920 0.7851; neighbours 4 O at 1.49–1.58 Å
O ×1 at 0.2771 0.9529 0.4181; neighbours 1 P at 1.56 Å, 2 Cu at 2.00–2.28 Å
O ×1 at 0.7595 0.9123 0.3495; neighbours 1 P at 1.61 Å, 2 Cu at 1.93 Å
O ×1 at 0.9403 0.6197 0.2035; neighbours 1 P at 1.55 Å, 2 Cu at 1.98–2.06 Å
O ×1 at 0.5196 0.8901 0.8091; neighbours 1 P at 1.56 Å, 2 Cu at 1.99–2.02 Å
O ×1 at 0.7245 0.3898 0.0874; neighbours 1 P at 1.56 Å, 2 Cu at 1.88–2.14 Å
O ×1 at 0.0417 0.0926 0.1691; neighbours 1 P at 1.54 Å, 1 Cu at 2.03 Å, 1 Mg at 2.10 Å
O ×1 at 0.9753 0.7690 0.5269; neighbours 1 P at 1.49 Å, 1 Cu at 1.90 Å
O ×1 at 0.9328 0.8781 0.8220; neighbours 1 P at 1.52 Å, 1 Mg at 1.93 Å
O ×1 at 0.2493 0.6051 0.9168; neighbours 1 P at 1.54 Å, 2 Cu at 1.89–2.23 Å
O ×1 at 0.2821 0.0846 0.9780; neighbours 1 P at 1.61 Å, 1 Mg at 1.93 Å, 1 Cu at 2.04 Å
O ×1 at 0.7041 0.6482 0.9045; neighbours 1 P at 1.48 Å, 1 Cu at 1.83 Å
O ×1 at 0.4462 0.3704 0.7985; neighbours 1 P at 1.56 Å, 2 Cu at 1.96–2.08 Å
O ×1 at 0.2695 0.5862 0.6606; neighbours 1 P at 1.49 Å, 1 Cu at 1.92 Å
O ×1 at 0.2477 0.8076 0.1360; neighbours 4 Cu at 1.89–1.93 Å
O ×1 at 0.5440 0.6215 0.2186; neighbours 1 P at 1.55 Å, 2 Cu at 1.98–2.04 Å
O ×1 at 0.4676 0.2284 0.4797; neighbours 1 P at 1.50 Å, 1 Cu at 1.90 Å
O ×1 at 0.7810 0.0422 0.5822; neighbours 1 P at 1.59 Å, 2 Cu at 1.93–2.03 Å
O ×1 at 0.4591 0.1093 0.2047; neighbours 1 P at 1.54 Å, 2 Cu at 1.96–2.08 Å
O ×1 at 0.2445 0.0911 0.6496; neighbours 1 P at 1.61 Å, 2 Cu at 1.93 Å
O ×1 at 0.7564 0.4095 0.3416; neighbours 1 P at 1.49 Å, 1 Cu at 1.89 Å
O ×1 at 0.5808 0.7697 0.5382; neighbours 1 P at 1.49 Å, 1 Cu at 1.91 Å
O ×1 at 0.0714 0.2220 0.4528; neighbours 1 P at 1.51 Å, 1 Cu at 1.93 Å
O ×1 at 0.7230 0.9269 0.0276; neighbours 1 P at 1.60 Å, 1 Cu at 1.99 Å, 1 Mg at 2.06 Å
O ×1 at 0.7601 0.1891 0.8678; neighbours 4 Cu at 1.91–2.08 Å, 1 Mg at 1.99 Å
O ×1 at 0.0484 0.3830 0.7883; neighbours 1 P at 1.58 Å, 2 Cu at 1.91–2.10 Å
O ×1 at 0.2446 0.3461 0.1216; neighbours 1 P at 1.48 Å, 1 Cu at 1.85 Å
Volume 500.2 Å³ per formula unit, formation energy -73.64 eV per formula unit

MgCu2P2O8
Space group C2 (No. 5), 26 atoms in the conventional cell
Cell: a = 5.491 Å, b = 9.440 Å, c = 6.050 Å, β = 116.31 °
Mg ×2 at 0.0000 0.5733 0.0000; neighbours 6 O at 2.03–2.29 Å
Cu ×2 at 0.0000 0.4612 0.5000; neighbours 4 O at 1.94–2.02 Å
Cu ×2 at 0.0000 0.2257 0.0000; neighbours 4 O at 1.86–1.99 Å
P ×2 at 0.0000 0.1193 0.5000; neighbours 4 O at 1.52–1.55 Å
P ×2 at 0.0000 0.8655 0.0000; neighbours 4 O at 1.54 Å
O ×4 at 0.7349 0.4671 0.1558; neighbours 1 P at 1.55 Å, 1 Cu at 1.94 Å, 1 Mg at 2.29 Å
O ×4 at 0.2499 0.5240 0.3556; neighbours 1 P at 1.55 Å, 1 Cu at 2.02 Å, 1 Mg at 2.03 Å
O ×4 at 0.1025 0.7632 0.8617; neighbours 1 P at 1.54 Å, 1 Cu at 1.99 Å, 1 Mg at 2.16 Å
O ×4 at 0.0410 0.2180 0.3217; neighbours 1 P at 1.52 Å, 1 Cu at 1.86 Å
Volume 140.5 Å³ per formula unit, formation energy -27.76 eV per formula unit

MgCu2P2O8
Space group P1 (No. 1), 13 atoms in the conventional cell
Cell: a = 4.825 Å, b = 5.245 Å, c = 6.274 Å, α = 71.85 °, β = 86.87 °, γ = 68.63 °
Mg ×1 at 0.2833 0.2488 0.3096; neighbours 5 O at 1.99–2.07 Å
Cu ×1 at 0.9987 0.0003 0.9990; neighbours 4 O at 1.91–2.00 Å
Cu ×1 at 0.7199 0.7756 0.6845; neighbours 5 O at 1.96–2.23 Å
P ×1 at 0.6403 0.6446 0.2246; neighbours 4 O at 1.50–1.56 Å
P ×1 at 0.3604 0.3496 0.7785; neighbours 4 O at 1.51–1.55 Å
O ×1 at 0.6123 0.8453 0.3667; neighbours 1 P at 1.55 Å, 1 Cu at 1.97 Å, 1 Mg at 2.07 Å
O ×1 at 0.3866 0.1518 0.6345; neighbours 1 P at 1.54 Å, 1 Cu at 1.98 Å, 1 Mg at 1.99 Å
O ×1 at 0.3298 0.6440 0.1745; neighbours 1 P at 1.55 Å, 1 Cu at 2.00 Å, 1 Mg at 2.07 Å
O ×1 at 0.6691 0.3502 0.8298; neighbours 1 P at 1.54 Å, 2 Cu at 1.97–2.23 Å
O ×1 at 0.7648 0.7739 0.9984; neighbours 1 P at 1.56 Å, 2 Cu at 1.91–1.99 Å
O ×1 at 0.2355 0.2216 0.0018; neighbours 1 P at 1.55 Å, 1 Cu at 1.91 Å, 1 Mg at 2.01 Å
O ×1 at 0.8480 0.3407 0.3384; neighbours 1 P at 1.50 Å, 1 Mg at 1.99 Å
O ×1 at 0.1515 0.6536 0.6597; neighbours 1 P at 1.51 Å, 1 Cu at 1.96 Å
Volume 140.2 Å³ per formula unit, formation energy -28.73 eV per formula unit

Rb4MgCu2V4P4O24
Space group P1 (No. 1), 39 atoms in the conventional cell
Cell: a = 5.083 Å, b = 8.776 Å, c = 12.354 Å, α = 91.33 °, β = 95.97 °, γ = 91.98 °
Rb ×1 at 0.5841 0.8970 0.6067; neighbours 11 O at 2.72–3.64 Å
Rb ×1 at 0.5735 0.1111 0.3315; neighbours 11 O at 2.87–3.72 Å
Rb ×1 at 0.4839 0.5981 0.1893; neighbours 13 O at 2.84–3.73 Å
Rb ×1 at 0.4230 0.3596 0.8590; neighbours 10 O at 2.86–3.43 Å
Mg ×1 at 0.3427 0.7912 0.8456; neighbours 5 O at 1.94–2.14 Å
V ×1 at 0.9897 0.2745 0.0871; neighbours 5 O at 1.60–1.98 Å
V ×1 at 0.9061 0.6399 0.9823; neighbours 4 O at 1.66–1.85 Å
V ×1 at 0.8992 0.2454 0.6349; neighbours 4 O at 1.60–1.88 Å
V ×1 at 0.1379 0.7707 0.3964; neighbours 5 O at 1.62–2.15 Å
Cu ×1 at 0.4885 0.9887 0.0169; neighbours 4 O at 1.93–2.43 Å
Cu ×1 at 0.5303 0.4895 0.4815; neighbours 4 O at 1.92–1.97 Å
P ×1 at 0.0319 0.9189 0.1589; neighbours 4 O at 1.51–1.57 Å
P ×1 at 0.8848 0.0559 0.8638; neighbours 4 O at 1.51–1.56 Å
P ×1 at 0.0655 0.5922 0.6199; neighbours 4 O at 1.51–1.57 Å
P ×1 at 0.0026 0.4249 0.3364; neighbours 4 O at 1.51–1.56 Å
O ×1 at 0.0817 0.9372 0.8979; neighbours 1 P at 1.51 Å, 1 Mg at 2.02 Å, 1 Cu at 2.43 Å
O ×1 at 0.1830 0.7067 0.7066; neighbours 1 P at 1.51 Å, 1 Mg at 1.94 Å, 2 Rb at 2.98–3.64 Å
O ×1 at 0.9708 0.1486 0.5312; neighbours 1 V at 1.60 Å, 2 Rb at 3.03–3.13 Å
O ×1 at 0.6908 0.6699 0.8752; neighbours 1 V at 1.66 Å, 1 Mg at 2.10 Å, 1 Rb at 3.00 Å
O ×1 at 0.0543 0.8760 0.4953; neighbours 1 V at 1.62 Å, 3 Rb at 2.89–3.72 Å
O ×1 at 0.8355 0.4656 0.0350; neighbours 2 V at 1.72–1.97 Å, 2 Rb at 2.97–2.99 Å
O ×1 at 0.8808 0.7817 0.0938; neighbours 1 P at 1.57 Å, 1 V at 1.85 Å, 2 Rb at 2.90–3.61 Å
O ×1 at 0.9912 0.5973 0.3089; neighbours 1 P at 1.56 Å, 1 V at 1.93 Å, 2 Rb at 2.84–3.04 Å
O ×1 at 0.8986 0.3340 0.2316; neighbours 1 P at 1.54 Å, 1 V at 1.95 Å, 2 Rb at 2.90–3.20 Å
O ×1 at 0.8178 0.3916 0.4221; neighbours 1 P at 1.51 Å, 1 Cu at 1.92 Å, 2 Rb at 2.87–3.73 Å
O ×1 at 0.7734 0.6125 0.5856; neighbours 1 P at 1.52 Å, 1 Cu at 1.96 Å, 1 Rb at 2.72 Å
O ×1 at 0.2252 0.6048 0.5187; neighbours 1 P at 1.56 Å, 1 Cu at 1.97 Å, 1 V at 2.15 Å, 1 Rb at 3.20 Å
O ×1 at 0.9361 0.1060 0.7474; neighbours 1 P at 1.56 Å, 1 V at 1.87 Å, 2 Rb at 2.93–3.43 Å
O ×1 at 0.9130 0.2048 0.9328; neighbours 1 P at 1.54 Å, 1 V at 1.98 Å, 2 Rb at 2.95–3.11 Å
O ×1 at 0.5846 0.2797 0.6171; neighbours 1 V at 1.63 Å, 2 Rb at 3.25–3.36 Å
O ×1 at 0.3224 0.9244 0.1427; neighbours 1 P at 1.51 Å, 1 Cu at 1.93 Å, 2 Rb at 2.97–3.06 Å
O ×1 at 0.2160 0.6377 0.9510; neighbours 1 V at 1.66 Å, 1 Mg at 2.03 Å, 2 Rb at 2.94–3.14 Å
O ×1 at 0.5969 0.9918 0.8635; neighbours 1 P at 1.55 Å, 1 Cu at 2.03 Å, 1 Mg at 2.14 Å, 2 Rb at 3.25–3.38 Å
O ×1 at 0.4547 0.7962 0.3872; neighbours 1 V at 1.63 Å, 3 Rb at 2.84–2.99 Å
O ×1 at 0.3058 0.2937 0.0963; neighbours 1 V at 1.60 Å, 3 Rb at 2.96–3.52 Å
O ×1 at 0.8890 0.0632 0.1219; neighbours 1 P at 1.54 Å, 1 V at 1.98 Å, 1 Cu at 2.36 Å, 1 Rb at 3.21 Å
O ×1 at 0.2902 0.3854 0.3682; neighbours 1 P at 1.53 Å, 1 Cu at 1.95 Å, 2 Rb at 2.90–3.14 Å
O ×1 at 0.1012 0.4274 0.6639; neighbours 1 P at 1.57 Å, 1 V at 1.88 Å, 1 Rb at 2.86 Å
O ×1 at 0.9935 0.8977 0.2791; neighbours 1 P at 1.53 Å, 1 V at 1.95 Å, 3 Rb at 3.00–3.69 Å
Volume 547.5 Å³ per formula unit, formation energy -93.16 eV per formula unit

MgCuRu2P4O14
Space group P1 (No. 1), 22 atoms in the conventional cell
Cell: a = 4.997 Å, b = 7.085 Å, c = 8.102 Å, α = 92.16 °, β = 93.97 °, γ = 105.69 °
Mg ×1 at 0.4869 0.1800 0.7967; neighbours 5 O at 1.98–2.30 Å
Cu ×1 at 0.5674 0.8700 0.2546; neighbours 4 O at 2.01–2.37 Å
P ×1 at 0.4188 0.7525 0.8362; neighbours 4 O at 1.50–1.61 Å
P ×1 at 0.6384 0.2731 0.1837; neighbours 4 O at 1.51–1.60 Å
P ×1 at 0.9994 0.6519 0.2797; neighbours 4 O at 1.50–1.59 Å
P ×1 at 0.0302 0.3686 0.7521; neighbours 4 O at 1.50–1.58 Å
Ru ×1 at 0.5093 0.5061 0.5081; neighbours 6 O at 1.99–2.11 Å
Ru ×1 at 0.0273 0.0092 0.0152; neighbours 6 O at 2.11–2.19 Å
O ×1 at 0.1550 0.8227 0.1857; neighbours 1 P at 1.51 Å, 1 Cu at 2.03 Å, 1 Ru at 2.13 Å
O ×1 at 0.8919 0.1991 0.8550; neighbours 1 P at 1.52 Å, 1 Mg at 2.01 Å, 1 Ru at 2.11 Å
O ×1 at 0.5262 0.7303 0.6686; neighbours 1 P at 1.51 Å, 1 Ru at 1.99 Å
O ×1 at 0.5080 0.2843 0.3456; neighbours 1 P at 1.51 Å, 1 Ru at 2.01 Å
O ×1 at 0.1917 0.5510 0.8709; neighbours 2 P at 1.58–1.61 Å
O ×1 at 0.8325 0.4831 0.1456; neighbours 2 P at 1.59 Å
O ×1 at 0.2592 0.9091 0.8271; neighbours 1 P at 1.53 Å, 1 Mg at 1.98 Å, 1 Ru at 2.19 Å
O ×1 at 0.8189 0.1321 0.1925; neighbours 1 P at 1.52 Å, 1 Cu at 2.04 Å, 1 Ru at 2.12 Å
O ×1 at 0.1835 0.5627 0.3862; neighbours 1 P at 1.50 Å, 1 Ru at 1.99 Å
O ×1 at 0.7883 0.4122 0.6565; neighbours 1 P at 1.50 Å, 1 Ru at 2.04 Å, 1 Mg at 2.30 Å
O ×1 at 0.6391 0.7884 0.9779; neighbours 1 P at 1.50 Å, 1 Ru at 2.13 Å, 1 Cu at 2.37 Å
O ×1 at 0.4203 0.2298 0.0344; neighbours 1 P at 1.53 Å, 1 Mg at 2.01 Å, 1 Ru at 2.15 Å
O ×1 at 0.2467 0.3075 0.6544; neighbours 1 P at 1.53 Å, 1 Mg at 2.01 Å, 1 Ru at 2.11 Å
O ×1 at 0.7778 0.7078 0.3781; neighbours 1 P at 1.53 Å, 1 Cu at 2.01 Å, 1 Ru at 2.06 Å
Volume 275.0 Å³ per formula unit, formation energy -44.12 eV per formula unit

MgCuRu2P4O14
Space group P1 (No. 1), 22 atoms in the conventional cell
Cell: a = 4.892 Å, b = 6.846 Å, c = 8.118 Å, α = 92.17 °, β = 90.88 °, γ = 109.11 °
Mg ×1 at 0.4385 0.5218 0.0506; neighbours 5 O at 1.97–2.09 Å
Cu ×1 at 0.0127 0.9999 0.5135; neighbours 2 O at 2.00–2.01 Å
P ×1 at 0.3817 0.7673 0.7951; neighbours 4 O at 1.49–1.66 Å
P ×1 at 0.6079 0.2301 0.2067; neighbours 4 O at 1.49–1.68 Å
P ×1 at 0.0479 0.6577 0.2709; neighbours 4 O at 1.50–1.62 Å
P ×1 at 0.9404 0.3465 0.7313; neighbours 4 O at 1.49–1.65 Å
Ru ×1 at 0.4983 0.4990 0.5000; neighbours 6 O at 2.06–2.18 Å
Ru ×1 at 0.9961 0.0018 0.9980; neighbours 6 O at 1.98–2.06 Å
O ×1 at 0.1321 0.8310 0.1545; neighbours 1 P at 1.50 Å, 1 Ru at 2.00 Å
O ×1 at 0.8542 0.1702 0.8461; neighbours 1 P at 1.51 Å, 1 Ru at 1.98 Å
O ×1 at 0.4917 0.7697 0.6250; neighbours 1 P at 1.49 Å, 1 Ru at 2.09 Å
O ×1 at 0.5034 0.2245 0.3784; neighbours 1 P at 1.49 Å, 1 Ru at 2.10 Å
O ×1 at 0.1895 0.5281 0.8405; neighbours 2 P at 1.65 Å, 1 Mg at 2.09 Å
O ×1 at 0.7941 0.4766 0.1695; neighbours 2 P at 1.62–1.68 Å, 1 Mg at 2.09 Å
O ×1 at 0.1922 0.9000 0.8134; neighbours 1 P at 1.50 Å, 1 Ru at 2.01 Å
O ×1 at 0.8018 0.1031 0.1826; neighbours 1 P at 1.49 Å, 1 Ru at 2.01 Å
O ×1 at 0.2964 0.5705 0.2814; neighbours 1 P at 1.52 Å, 1 Mg at 2.06 Å, 1 Ru at 2.17 Å
O ×1 at 0.6992 0.4310 0.7051; neighbours 1 P at 1.49 Å, 1 Ru at 2.06 Å
O ×1 at 0.6015 0.7834 0.9387; neighbours 1 P at 1.55 Å, 1 Mg at 1.97 Å, 1 Ru at 2.05 Å
O ×1 at 0.3848 0.2231 0.0678; neighbours 1 P at 1.55 Å, 1 Mg at 1.99 Å, 1 Ru at 2.06 Å
O ×1 at 0.0921 0.2974 0.5799; neighbours 1 P at 1.53 Å, 1 Cu at 2.00 Å, 1 Ru at 2.14 Å
O ×1 at 0.9185 0.7044 0.4293; neighbours 1 P at 1.51 Å, 1 Cu at 2.01 Å, 1 Ru at 2.18 Å
Volume 256.6 Å³ per formula unit, formation energy -44.10 eV per formula unit